## Relaxed crystal structures (calculated, ±0.05 eV/atom)

Dy4NiGa12
Space group Im-3m (No. 229), 34 atoms in the conventional cell
Cell: a = 8.477 Å
Dy ×8 at 0.7500 0.7500 0.2500
Ga ×12 at 0.0000 0.5000 0.2500
Ga ×12 at 0.5000 0.5000 0.2130
Ni ×2 at 0.5000 0.5000 0.5000
Volume 304.5 Å³ per formula unit, formation energy -0.662 eV/atom
Same arrangement of atoms: Ho4FeGa12, Ho4PdGa12, Dy4PdGa12, Dy4CrGa12

DyNi2Ga3
Space group P6/mmm (No. 191), 18 atoms in the conventional cell
Cell: a = 8.929 Å, c = 4.027 Å
Dy ×2 at 0.3333 0.6667 0.0000
Dy ×1 at 0.0000 0.0000 0.5000
Ga ×6 at 0.2910 0.0000 0.0000
Ga ×3 at 0.5000 0.0000 0.5000
Ni ×6 at 0.1840 0.3681 0.5000
Volume 92.7 Å³ per formula unit, formation energy -0.635 eV/atom
Same arrangement of atoms: ErNi2Al3, CaNi2Zn3

DyNi3Ga2
Space group P-62m (No. 189), 18 atoms in the conventional cell
Cell: a = 8.721 Å, c = 4.046 Å
Dy ×2 at 0.3333 0.6667 0.0000
Dy ×1 at 0.0000 0.0000 0.5000
Ga ×3 at 0.0000 0.4797 0.5000
Ga ×3 at 0.0000 0.7272 0.0000
Ni ×6 at 0.6263 0.8267 0.5000
Ni ×3 at 0.0000 0.2930 0.0000
Volume 88.8 Å³ per formula unit, formation energy -0.609 eV/atom
Same arrangement of atoms: CeNi3Ga2, TbNi3Ga2, TbCo3Ga2, NdNi3Ga2

Dy6Ni2Ga
Space group Immm (No. 71), 36 atoms in the conventional cell
Cell: a = 9.136 Å, b = 9.421 Å, c = 9.932 Å
Dy ×8 at 0.5000 0.3042 0.7375
Dy ×8 at 0.6963 0.0000 0.6742
Dy ×8 at 0.7162 0.1816 0.0000
Ga ×2 at 0.0000 0.0000 0.0000
Ga ×2 at 0.5000 0.5000 0.0000
Ni ×4 at 0.5000 0.1519 0.5000
Ni ×4 at 0.5000 0.0000 0.8782
Volume 213.7 Å³ per formula unit, formation energy -0.372 eV/atom

NiDy3GaS7
Space group P6_3 (No. 173), 24 atoms in the conventional cell
Cell: a = 9.531 Å, c = 6.088 Å
Dy ×6 at 0.7777 0.6249 0.3202
Ga ×2 at 0.3333 0.6667 0.3932
Ni ×2 at 0.0000 0.0000 0.9960
S ×6 at 0.9133 0.4810 0.0517
S ×2 at 0.3333 0.6667 0.0258
S ×6 at 0.7654 0.8997 0.2341
Volume 239.5 Å³ per formula unit, formation energy -1.780 eV/atom
Same arrangement of atoms: CoEr3GaS7, NiDy3AlS7, NiEr3GaS7

NiDy3GaSe7
Space group P6_3 (No. 173), 24 atoms in the conventional cell
Cell: a = 9.912 Å, c = 6.383 Å
Dy ×6 at 0.1573 0.3747 0.8207
Ga ×2 at 0.6667 0.3333 0.8967
Ni ×2 at 0.0000 0.0000 0.4970
Se ×6 at 0.4371 0.5196 0.5533
Se ×2 at 0.6667 0.3333 0.5259
Se ×6 at 0.8665 0.1039 0.7341
Volume 271.6 Å³ per formula unit, formation energy -1.575 eV/atom
Same arrangement of atoms: CoY3AlS7